Ti2XOs in Fm-3m (No. 225): X = Mn, Tc and Re (computed, machine-learned potential, ±5 kJ/mol per atom)

compound,a (Å),volume per formula unit (Å³),X–Ti distance (Å),formation energy from the elements (kJ/mol)
Ti2MnOs,6.087,56.4,2.64,-172
Ti2TcOs,6.161,58.5,2.67,-228
Ti2ReOs,6.174,58.8,2.67,-193

---

Ti2JRu in Fm-3m (No. 225): J = Mn, Tc and Re (±1.2 kcal/mol per atom)

compound	a (Å)	volume per formula unit (Å³)	J–Ti distance (Å)	formation energy from the elements (kcal/mol)
Ti2MnRu	6.065	55.8	2.63	-42
Ti2TcRu	6.146	58.0	2.66	-57
Ti2ReRu	6.162	58.5	2.67	-47

---

Ti2TcZ in Fm-3m (No. 225): Z = Ni, Pd and Pt

| compound | a (Å) | Z–Ti distance (Å) | formation energy from the elements (kcal/mol) |
| --- | --- | --- | --- |
| Ti2TcNi | 6.091 | 2.64 | -43 |
| Ti2TcPd | 6.212 | 2.69 | -50 |
| Ti2TcPt | 6.207 | 2.69 | -68 |